## Crystal structure (calculated, machine-learned potential, ±0.7 kcal/mol per atom)

### Cs2AgAlF6
Space group Fm-3m (No. 225), 40 atoms in the conventional cell
Cell: a = 8.641 Å
Cs ×8 at 0.2500 0.7500 0.2500; neighbours 12 F at 3.07 Å
Al ×4 at 0.5000 0.5000 0.0000; neighbours 6 F at 1.82 Å
Ag ×4 at 0.0000 0.0000 0.5000; neighbours 6 F at 2.50 Å
F ×24 at 0.7107 0.0000 0.5000; neighbours 1 Al at 1.82 Å, 1 Ag at 2.50 Å, 4 Cs at 3.07 Å
Volume 161.3 Å³ per formula unit, formation energy -712 kcal/mol